Relaxed crystal structures (computed, machine-learned potential, ±5 kJ/mol per atom)

K2TiHF7
Space group P2_1/m (No. 11), 22 atoms in the conventional cell
Cell: a = 6.191 Å, b = 5.866 Å, c = 8.761 Å, β = 99.59 °
K ×2; neighbours 12 F at 2.75–3.40 Å
K ×2; neighbours 9 F at 2.64–3.14 Å
Ti ×2; neighbours 6 F at 1.85–1.89 Å
H ×2; neighbours 1 F at 0.95 Å
F ×2; neighbours 1 H at 0.95 Å, 3 K at 2.68–3.14 Å
F ×2; neighbours 1 Ti at 1.89 Å, 1 K at 2.69 Å
F ×4; neighbours 1 Ti at 1.85 Å, 3 K at 2.64–2.87 Å
F ×2; neighbours 1 Ti at 1.87 Å, 5 K at 2.80–3.40 Å
F ×4; neighbours 1 Ti at 1.86 Å, 3 K at 2.67–2.75 Å
Volume 156.9 Å³ per formula unit, formation energy -3327 kJ/mol

K2ZrHF7
Space group Pbca (No. 61), 88 atoms in the conventional cell
Cell: a = 8.476 Å, b = 13.258 Å, c = 11.353 Å
K ×8; neighbours 10 F at 2.61–3.42 Å
K ×8; neighbours 9 F at 2.63–3.07 Å
Zr ×8; neighbours 7 F at 1.98–2.18 Å
H ×8; neighbours 1 F at 0.97 Å
F ×8; neighbours 1 Zr at 2.03 Å, 3 K at 2.64–2.80 Å
F ×8; neighbours 1 Zr at 2.02 Å, 3 K at 2.61–2.77 Å
F ×8; neighbours 2 Zr at 2.17 Å, 2 K at 2.85–3.04 Å
F ×8; neighbours 1 Zr at 2.00 Å, 3 K at 2.61–3.36 Å
F ×8; neighbours 1 Zr at 1.98 Å, 2 K at 2.65–2.67 Å
F ×8; neighbours 1 Zr at 2.08 Å, 2 K at 2.73–3.42 Å
F ×8; neighbours 1 H at 0.97 Å, 4 K at 2.78–3.07 Å
Volume 159.5 Å³ per formula unit, formation energy -3513 kJ/mol

---

Relaxed crystal structures (±0.05 eV/atom)

LiHF2
Space group R-3m (No. 166), 12 atoms in the conventional cell
Cell: a = 2.945 Å, c = 13.044 Å
Li ×3 at 0.0000 0.0000 0.0000
H ×3 at 0.3333 0.6667 0.1667
F ×6 at 0.3333 0.6667 0.0802
Volume 32.7 Å³ per formula unit, formation energy -2.482 eV/atom

Li2MgZr2H4O4F12
Space group P-1 (No. 2), 25 atoms in the conventional cell
Cell: a = 6.287 Å, b = 6.717 Å, c = 6.759 Å, α = 102.59 °, β = 93.08 °, γ = 94.34 °
Li ×2 at 0.2942 0.4125 0.0473
Mg ×1 at 0.0000 0.0000 0.5000
Zr ×2 at 0.7565 0.1354 0.0144
H ×2 at 0.8075 0.6372 0.3453
H ×2 at 0.6335 0.7841 0.3510
O ×2 at 0.7617 0.7621 0.4260
O ×2 at 0.7884 0.4934 0.6484
F ×2 at 0.8504 0.4382 0.1211
F ×2 at 0.8606 0.1363 0.3058
F ×2 at 0.1194 0.1559 0.0217
F ×2 at 0.8404 0.1378 0.7287
F ×2 at 0.4743 0.6926 0.0943
F ×2 at 0.4807 0.0910 0.1687
Volume 277.0 Å³ per formula unit, formation energy -2.628 eV/atom

Li3NbHO2F7
Space group Pbcn (No. 60), 112 atoms in the conventional cell
Cell: a = 6.575 Å, b = 13.696 Å, c = 12.787 Å
Li ×8 at 0.1812 0.7402 0.3524
Li ×8 at 0.2410 0.0160 0.3638
Li ×8 at 0.1699 0.8814 0.5409
Nb ×8 at 0.2276 0.6326 0.6134
H ×4 at 0.0000 0.6109 0.2500
H ×4 at 0.0000 0.8914 0.7500
O ×8 at 0.0379 0.3206 0.3532
O ×8 at 0.0467 0.4025 0.4264
F ×8 at 0.0625 0.6117 0.3329
F ×8 at 0.0144 0.8934 0.8390
F ×8 at 0.0360 0.8643 0.4034
F ×8 at 0.1974 0.7606 0.2066
F ×8 at 0.2146 0.9779 0.0161
F ×8 at 0.2416 0.9557 0.2269
F ×8 at 0.2550 0.7706 0.0017
Volume 143.9 Å³ per formula unit, formation energy -2.681 eV/atom

LiH4Te4O6F8
Space group P1 (No. 1), 23 atoms in the conventional cell
Cell: a = 4.732 Å, b = 6.070 Å, c = 11.468 Å, α = 85.48 °, β = 80.12 °, γ = 69.01 °
Li ×1 at 0.6540 0.1156 0.6812
Te ×1 at 0.9094 0.7722 0.1228
Te ×1 at 0.7651 0.2341 0.9184
Te ×1 at 0.7851 0.3147 0.3863
Te ×1 at 0.3860 0.7179 0.6008
H ×1 at 0.1989 0.8037 0.2710
H ×1 at 0.1395 0.1610 0.6573
H ×1 at 0.2385 0.2591 0.2358
H ×1 at 0.5158 0.7819 0.7864
O ×1 at 0.7933 0.4805 0.5157
O ×1 at 0.0099 0.9443 0.9825
O ×1 at 0.0748 0.3978 0.2729
O ×1 at 0.5579 0.6385 0.7428
O ×1 at 0.0142 0.9130 0.2420
O ×1 at 0.0867 0.0257 0.6909
F ×1 at 0.3331 0.3857 0.6531
F ×1 at 0.5192 0.6336 0.3285
F ×1 at 0.5652 0.0339 0.8421
F ×1 at 0.5405 0.0696 0.1500
F ×1 at 0.6368 0.9204 0.5640
F ×1 at 0.1468 0.0734 0.4341
F ×1 at 0.0072 0.3826 0.9870
F ×1 at 0.3480 0.6039 0.0873
Volume 302.9 Å³ per formula unit, formation energy -1.596 eV/atom

LiTiH6O2F6
Space group C2 (No. 5), 32 atoms in the conventional cell
Cell: a = 7.523 Å, b = 5.943 Å, c = 6.644 Å, β = 91.26 °
Li ×2 at 0.5000 0.0549 0.5000
Ti ×2 at 0.5000 0.5492 0.5000
H ×4 at 0.6354 0.8772 0.8223
H ×4 at 0.8561 0.8849 0.8311
H ×4 at 0.7414 0.1089 0.8592
O ×4 at 0.7452 0.9509 0.8980
F ×4 at 0.2488 0.0550 0.4999
F ×4 at 0.4987 0.7905 0.7155
F ×4 at 0.5011 0.3085 0.7163
Volume 148.5 Å³ per formula unit, formation energy -2.112 eV/atom

LiTiH6O2F6
Space group P1 (No. 1), 16 atoms in the conventional cell
Cell: a = 5.455 Å, b = 5.586 Å, c = 5.707 Å, α = 88.97 °, β = 87.97 °, γ = 61.15 °
Li ×1 at 0.6640 0.6681 0.3231
Ti ×1 at 0.0226 0.9853 0.9958
H ×1 at 0.8464 0.4991 0.7192
H ×1 at 0.5131 0.6400 0.7277
H ×1 at 0.4990 0.1780 0.2686
H ×1 at 0.6715 0.9110 0.7326
H ×1 at 0.3131 0.5146 0.2772
H ×1 at 0.1499 0.3277 0.2661
O ×1 at 0.6754 0.6595 0.6680
O ×1 at 0.3195 0.3383 0.3207
F ×1 at 0.6844 0.0773 0.7738
F ×1 at 0.1217 0.1788 0.7860
F ×1 at 0.8892 0.3306 0.2041
F ×1 at 0.2167 0.6544 0.8186
F ×1 at 0.7717 0.9090 0.2065
F ×1 at 0.3086 0.7951 0.2348
Volume 152.2 Å³ per formula unit, formation energy -2.104 eV/atom

LiV2H4O2F10
Space group P1 (No. 1), 19 atoms in the conventional cell
Cell: a = 5.208 Å, b = 5.314 Å, c = 7.773 Å, α = 87.75 °, β = 86.39 °, γ = 74.95 °
Li ×1 at 0.6772 0.6993 0.0344
V ×1 at 0.2210 0.7227 0.7446
V ×1 at 0.7594 0.2542 0.2498
H ×1 at 0.0962 0.7710 0.2784
H ×1 at 0.2663 0.9745 0.2557
H ×1 at 0.8753 0.1413 0.6315
H ×1 at 0.9404 0.1816 0.8261
O ×1 at 0.0887 0.9545 0.2838
O ×1 at 0.0146 0.1018 0.7155
F ×1 at 0.9774 0.6527 0.6292
F ×1 at 0.0071 0.7405 0.9383
F ×1 at 0.6076 0.0024 0.1869
F ×1 at 0.4783 0.5302 0.2133
F ×1 at 0.4074 0.7713 0.5633
F ×1 at 0.6615 0.2187 0.4753
F ×1 at 0.3905 0.4093 0.7901
F ×1 at 0.4282 0.8567 0.8723
F ×1 at 0.8427 0.3098 0.0126
F ×1 at 0.9715 0.4491 0.2948
Volume 207.3 Å³ per formula unit, formation energy -2.285 eV/atom

LiVH2OF5
Space group P1 (No. 1), 20 atoms in the conventional cell
Cell: a = 5.001 Å, b = 5.925 Å, c = 7.498 Å, α = 81.05 °, β = 77.56 °, γ = 72.89 °
Li ×1 at 0.8469 0.6493 0.7096
Li ×1 at 0.2527 0.3912 0.3181
V ×1 at 0.7325 0.2452 0.4987
V ×1 at 0.2518 0.7464 0.0036
H ×1 at 0.9636 0.1775 0.0548
H ×1 at 0.7803 0.0822 0.9588
H ×1 at 0.1969 0.8985 0.5737
H ×1 at 0.0631 0.8366 0.4227
O ×1 at 0.9748 0.0787 0.9597
O ×1 at 0.0161 0.9062 0.5405
F ×1 at 0.9725 0.3999 0.5659
F ×1 at 0.9730 0.2483 0.2761
F ×1 at 0.4441 0.9118 0.0663
F ×1 at 0.4632 0.4479 0.0591
F ×1 at 0.5811 0.1969 0.7256
F ×1 at 0.4552 0.7574 0.7630
F ×1 at 0.4926 0.5237 0.4372
F ×1 at 0.5209 0.1034 0.4066
F ×1 at 0.0529 0.7170 0.2433
F ×1 at 0.9963 0.6516 0.9165
Volume 103.2 Å³ per formula unit, formation energy -2.444 eV/atom